Crystal structures (calculated, ±0.7 kcal/mol per atom)

### CeSe2
Space group P1 (No. 1), 12 atoms in the conventional cell
Cell: a = 5.486 Å, b = 7.960 Å, c = 8.006 Å, α = 83.90 °, β = 75.06 °, γ = 81.21 °
Ce ×1 at 0.0972 0.5978 0.8506; neighbours 8 Se at 2.94–3.69 Å
Ce ×1 at 0.2306 0.1272 0.2510; neighbours 8 Se at 2.88–3.24 Å
Ce ×1 at 0.6161 0.6121 0.3788; neighbours 8 Se at 2.93–3.30 Å
Ce ×1 at 0.7511 0.1479 0.7336; neighbours 7 Se at 2.86–3.81 Å
Se ×1 at 0.1337 0.4604 0.4180; neighbours 1 Se at 2.46 Å, 5 Ce at 2.99–3.81 Å
Se ×1 at 0.9979 0.8166 0.1411; neighbours 1 Se at 2.37 Å, 3 Ce at 2.94–3.24 Å
Se ×1 at 0.6889 0.2000 0.3876; neighbours 4 Ce at 2.86–3.24 Å
Se ×1 at 0.1984 0.8742 0.5677; neighbours 4 Ce at 2.99–3.14 Å
Se ×1 at 0.6571 0.5224 0.7358; neighbours 4 Ce at 2.93–2.96 Å
Se ×1 at 0.4072 0.4662 0.1221; neighbours 1 Se at 2.46 Å, 3 Ce at 3.00–3.10 Å
Se ×1 at 0.1727 0.2164 0.8817; neighbours 4 Ce at 2.99–3.07 Å
Se ×1 at 0.6294 0.8785 0.0320; neighbours 1 Se at 2.37 Å, 4 Ce at 3.04–3.30 Å
Volume 83.3 Å³ per formula unit, formation energy -121 kcal/mol

---

### CeSe2
Space group Imm2 (No. 44), 36 atoms in the conventional cell
Cell: a = 5.540 Å, b = 10.452 Å, c = 17.806 Å
Ce ×4 at 0.5000 0.7350 0.7141; neighbours 8 Se at 2.86–3.33 Å
Ce ×2 at 0.0000 0.5000 0.4887; neighbours 8 Se at 2.92–3.18 Å
Ce ×2 at 0.0000 0.0000 0.6213; neighbours 8 Se at 2.90–3.19 Å
Ce ×4 at 0.5000 0.2333 0.3976; neighbours 8 Se at 2.87–3.18 Å
Se ×4 at 0.0000 0.3077 0.3700; neighbours 4 Ce at 2.88–2.92 Å
Se ×2 at 0.5000 0.0000 0.6740; neighbours 4 Ce at 2.86–2.92 Å
Se ×4 at 0.0000 0.1873 0.7416; neighbours 4 Ce at 2.90–2.93 Å
Se ×2 at 0.5000 0.5000 0.4351; neighbours 4 Ce at 2.87–2.93 Å
Se ×8 at 0.2493 0.7488 0.5560; neighbours 2 Se at 2.76–2.78 Å, 4 Ce at 3.14–3.19 Å
Se ×4 at 0.7841 0.5000 0.8046; neighbours 1 Se at 2.39 Å, 4 Ce at 3.18–3.33 Å
Volume 85.9 Å³ per formula unit, formation energy -121 kcal/mol